Crystal structure (calculated, from a machine-learned potential, ±0.03 eV/atom)

### Na2Ta4Si7Ge4S5O48
Space group P1 (No. 1), 210 atoms in the conventional cell
Cell: a = 8.422 Å, b = 14.724 Å, c = 21.993 Å, α = 89.41 °, β = 89.24 °, γ = 89.75 °
Na: neighbours 5 to 7 O at 2.22–2.95 Å
Ta: neighbours 6 O at 1.82–2.32 Å
Si: neighbours 4 O at 1.57–1.66 Å
Ge: neighbours 5 to 6 O at 1.72–2.18 Å
S: neighbours 4 O at 1.42–1.52 Å
O: neighbours 0 to 1 Si at 1.57–1.66 Å, 0 to 1 Ge at 1.72–2.18 Å, 0 to 1 Ta at 1.82–2.32 Å, 0 to 1 Na at 2.22–2.95 Å, 0 to 1 S at 1.42–1.52 Å
Volume 908.9 Å³ per formula unit, formation energy -2.368 eV/atom